Crystal structures (calculated, machine-learned potential, ±0.05 eV per atom)

### Cs2HgC2SI4O
Space group P-1 (No. 2), 22 atoms in the conventional cell
Cell: a = 8.032 Å, b = 9.515 Å, c = 10.933 Å, α = 75.65 °, β = 72.13 °, γ = 79.63 °
Cs ×2 at 0.8242 0.2699 0.0695; neighbours 2 O at 3.06–3.46 Å, 2 C at 3.61–3.78 Å, 7 I at 3.82–4.39 Å
Cs ×2 at 0.2745 0.7028 0.3579; neighbours 2 C at 3.56 Å, 7 I at 3.62–4.26 Å
Hg ×2 at 0.2796 0.2429 0.2454; neighbours 1 C at 2.09 Å, 3 I at 2.68–3.00 Å
C ×2 at 0.4175 0.0360 0.7444; neighbours 1 C at 1.23 Å, 1 S at 1.69 Å, 2 Cs at 3.56–3.61 Å
C ×2 at 0.5543 0.9538 0.7460; neighbours 1 C at 1.23 Å, 1 Hg at 2.09 Å, 2 Cs at 3.56–3.78 Å
S ×2 at 0.2276 0.1470 0.7451; neighbours 1 O at 1.47 Å, 1 C at 1.69 Å, 1 I at 2.60 Å
I ×2 at 0.8713 0.9800 0.4022; neighbours 1 S at 2.60 Å, 3 Cs at 3.78–4.26 Å
I ×2 at 0.9974 0.4415 0.2866; neighbours 1 Hg at 2.68 Å, 4 Cs at 3.87–4.18 Å
I ×2 at 0.3833 0.3340 0.9533; neighbours 1 Hg at 2.98 Å, 4 Cs at 3.71–4.39 Å
I ×2 at 0.4755 0.3278 0.4050; neighbours 1 Hg at 3.00 Å, 3 Cs at 3.62–3.97 Å
O ×2 at 0.1020 0.1069 0.8752; neighbours 1 S at 1.47 Å, 2 Cs at 3.06–3.46 Å
Volume 382.8 Å³ per formula unit, formation energy -5.12 eV per formula unit

### Cs2Zr7CI18
Space group R-3 (No. 148), 84 atoms in the conventional cell
Cell: a = 10.616 Å, c = 29.180 Å
Cs ×6 at 0.6667 0.3333 0.1107; neighbours 12 I at 3.97–4.01 Å
Zr ×18 at 0.5139 0.3748 0.2879; neighbours 1 C at 2.30 Å, 5 I at 2.87–3.22 Å
Zr ×3 at 0.3333 0.6667 0.1667; neighbours 6 I at 2.92 Å
C ×3 at 0.0000 0.0000 0.0000; neighbours 6 Zr at 2.30 Å
I ×18 at 0.5368 0.6284 0.1089; neighbours 2 Zr at 2.92–3.22 Å, 1 Cs at 4.00 Å
I ×18 at 0.8118 0.0501 0.1120; neighbours 2 Zr at 2.88 Å, 2 Cs at 3.97–4.01 Å
I ×18 at 0.4257 0.1380 0.0003; neighbours 2 Zr at 2.87 Å, 1 Cs at 3.99 Å
Volume 949.3 Å³ per formula unit, formation energy -34.69 eV per formula unit

### Cs2KMnC6N6
Space group P2_1/c (No. 14), 32 atoms in the conventional cell
Cell: a = 7.583 Å, b = 8.243 Å, c = 13.245 Å, β = 124.17 °
Cs ×4 at 0.7208 0.9205 0.7495; neighbours 8 N at 3.17–4.04 Å
K ×2 at 0.5000 0.5000 0.5000; neighbours 6 N at 2.77–2.80 Å
Mn ×2 at 0.0000 0.5000 0.0000; neighbours 6 C at 1.98 Å
C ×4 at 0.1704 0.7034 0.0441; neighbours 1 N at 1.17 Å, 1 Mn at 1.99 Å
C ×4 at 0.2498 0.3688 0.0378; neighbours 1 N at 1.17 Å, 1 Mn at 1.99 Å
C ×4 at 0.9144 0.9706 0.3294; neighbours 1 N at 1.17 Å, 1 Mn at 1.98 Å
N ×4 at 0.8654 0.9486 0.2298; neighbours 1 C at 1.17 Å, 1 K at 2.77 Å, 2 Cs at 3.18–3.29 Å
N ×4 at 0.7271 0.1788 0.9288; neighbours 1 C at 1.17 Å, 1 K at 2.80 Å, 3 Cs at 3.17–4.04 Å
N ×4 at 0.6013 0.7921 0.4371; neighbours 1 C at 1.17 Å, 1 K at 2.79 Å, 3 Cs at 3.30–3.85 Å
Volume 342.5 Å³ per formula unit, formation energy -3.20 eV per formula unit

### CsLi2C
Space group P1 (No. 1), 4 atoms in the conventional cell
Cell: a = 3.962 Å, b = 3.962 Å, c = 6.148 Å, α = 89.83 °, β = 80.92 °, γ = 60.01 °
Cs ×1 at 0.0044 0.2768 0.4996; neighbours 2 C at 3.19 Å, 12 Li at 3.33–4.43 Å, 6 Cs at 3.96 Å
Li ×1 at 0.3349 0.4101 0.9933; neighbours 3 C at 2.25–2.33 Å, 3 Li at 2.29 Å, 6 Cs at 3.33–4.41 Å
Li ×1 at 0.6623 0.7462 0.0067; neighbours 3 C at 2.25–2.33 Å, 3 Li at 2.29 Å, 6 Cs at 3.35–4.43 Å
C ×1 at 0.9984 0.0667 0.0005; neighbours 6 Li at 2.25–2.33 Å, 2 Cs at 3.19 Å
Volume 82.2 Å³ per formula unit, formation energy 2.71 eV per formula unit

### Cs2LiMnC6N6
Space group Fm-3m (No. 225), 64 atoms in the conventional cell
Cell: a = 10.575 Å
Cs ×8 at 0.7500 0.7500 0.7500; neighbours 12 N at 3.77 Å
Li ×4 at 0.5000 0.5000 0.5000; neighbours 6 N at 2.15 Å
Mn ×4 at 0.5000 0.0000 0.5000; neighbours 6 C at 1.97 Å
C ×24 at 0.5000 0.5000 0.8133; neighbours 1 N at 1.17 Å, 1 Mn at 1.97 Å
N ×24 at 0.0000 0.0000 0.7031; neighbours 1 C at 1.17 Å, 1 Li at 2.15 Å, 4 Cs at 3.77 Å
Volume 295.6 Å³ per formula unit, formation energy -3.18 eV per formula unit
Same arrangement of atoms: Cs2CdFeC6N6, Cs2MgFeC6N6

### CsMg14C
Space group P1 (No. 1), 16 atoms in the conventional cell
Cell: a = 6.118 Å, b = 6.118 Å, c = 11.758 Å, α = 87.45 °, β = 79.61 °, γ = 62.81 °
Cs ×1 at 0.1170 0.9261 0.1131; neighbours 20 Mg at 3.48–4.69 Å, 2 C at 3.57 Å
Mg ×1 at 0.1078 0.1386 0.5670; neighbours 12 Mg at 3.11–3.48 Å
Mg ×1 at 0.0735 0.6410 0.6572; neighbours 12 Mg at 3.07–3.35 Å
Mg ×1 at 0.7796 0.5819 0.0966; neighbours 1 C at 2.12 Å, 6 Mg at 3.06–3.36 Å, 3 Cs at 3.59 Å
Mg ×1 at 0.6031 0.6370 0.5829; neighbours 12 Mg at 3.06–3.34 Å
Mg ×1 at 0.4632 0.2872 0.1502; neighbours 1 C at 2.21 Å, 6 Mg at 2.97–3.43 Å, 3 Cs at 3.53–3.77 Å
Mg ×1 at 0.5737 0.1511 0.6569; neighbours 12 Mg at 3.08–3.34 Å
Mg ×1 at 0.4608 0.8467 0.3312; neighbours 1 C at 2.21 Å, 10 Mg at 3.02–3.36 Å, 2 Cs at 3.48–4.57 Å
Mg ×1 at 0.2532 0.9237 0.8038; neighbours 10 Mg at 3.06–3.27 Å, 1 Cs at 3.58 Å
Mg ×1 at 0.4246 0.3719 0.4015; neighbours 1 C at 2.19 Å, 11 Mg at 2.97–3.35 Å, 2 Cs at 4.69 Å
Mg ×1 at 0.2316 0.4205 0.8972; neighbours 10 Mg at 3.08–3.43 Å, 2 Cs at 3.82–4.09 Å
Mg ×1 at 0.9325 0.3734 0.3330; neighbours 1 C at 2.21 Å, 10 Mg at 3.02–3.38 Å, 2 Cs at 3.49–4.59 Å
Mg ×1 at 0.7501 0.4214 0.8326; neighbours 11 Mg at 3.13–3.48 Å, 2 Cs at 4.55 Å
Mg ×1 at 0.9057 0.8671 0.4307; neighbours 10 Mg at 3.07–3.33 Å, 1 Cs at 3.78 Å
Mg ×1 at 0.7162 0.9336 0.8983; neighbours 10 Mg at 3.06–3.42 Å, 2 Cs at 3.81–4.08 Å
C ×1 at 0.6073 0.4788 0.2478; neighbours 5 Mg at 2.12–2.21 Å, 2 Cs at 3.57 Å
Volume 384.7 Å³ per formula unit, formation energy 2.42 eV per formula unit